# Mixtures of solids and their lowest-energy products at 0 K (computed)

CaBr2 + Bi: no products of lower energy found
ScCl3 + In: no products of lower energy found
H2Se + 2 Li ⟶ H2 + Li2Se   -101 ± 6 kcal/mol
TcBr4 + 4 Na ⟶ Tc + 4 NaBr   -290 ± 4 kcal/mol

---

# Crystal structures of Ca3SiBr2 (±0.9 kcal/mol)

1) P-3m1, 185.8 Å³ per formula unit, energy above the lowest 26.6 kcal/mol
   Ca: 3 Si at 2.93 Å, 3 Br at 3.66 Å
   Ca: 6 Br at 2.98 Å
   Si: 6 Ca at 2.93 Å
   Br: 6 Ca at 2.98–3.66 Å

2) Immm, 172.4 Å³ per formula unit, energy above the lowest 0.0 kcal/mol
   Ca: 2 Si at 2.87 Å, 4 Br at 2.99–3.24 Å
   Ca: 2 Si at 2.92 Å, 4 Br at 3.31 Å
   Si: 6 Ca at 2.87–2.92 Å
   Br: 6 Ca at 2.99–3.31 Å

3) P-6m2, 181.0 Å³ per formula unit, energy above the lowest 37.7 kcal/mol
   Ca: 6 Br at 3.62 Å
   Ca: 3 Br at 2.98 Å, 3 Si at 3.00 Å
   Si: 6 Ca at 3.00 Å
   Br: 6 Ca at 2.98–3.62 Å

4) R-3m, 213.4 Å³ per formula unit, energy above the lowest 29.9 kcal/mol
   Ca: 3 Si at 2.89 Å, 3 Ca at 3.61 Å
   Ca: 6 Br at 2.97 Å
   Si: 6 Ca at 2.89 Å
   Br: 3 Ca at 2.97 Å

5) P-3m1, 207.1 Å³ per formula unit, energy above the lowest 22.2 kcal/mol
   Ca: 6 Br at 2.99 Å
   Ca: 3 Si at 2.95 Å, 1 Br at 3.03 Å
   Si: 6 Ca at 2.95 Å
   Br: 4 Ca at 2.99–3.03 Å

6) R3m, 171.4 Å³ per formula unit, energy above the lowest 34.4 kcal/mol
   Ca: 6 Br at 3.11 Å
   Ca: 3 Si at 2.89 Å, 3 Br at 3.25 Å
   Ca: 3 Si at 2.89 Å, 3 Br at 3.20 Å
   Si: 6 Ca at 2.89 Å
   Br: 6 Ca at 3.12–3.25 Å
   Br: 6 Ca at 3.11–3.20 Å

---

# Relaxed crystal structures (±0.05 eV per atom)

### Cs2CaBr4
Space group I4/mmm (No. 139), 14 atoms in the conventional cell
Cell: a = 5.601 Å, c = 17.827 Å
Cs ×4 at 0.5000 0.5000 0.8583; neighbours 9 Br at 3.52–3.97 Å
Ca ×2 at 0.0000 0.0000 0.0000; neighbours 6 Br at 2.80–2.86 Å
Br ×4 at 0.5000 0.5000 0.6607; neighbours 1 Ca at 2.86 Å, 5 Cs at 3.52–3.97 Å
Br ×4 at 0.0000 0.5000 0.0000; neighbours 2 Ca at 2.80 Å, 4 Cs at 3.77 Å
Volume 279.6 Å³ per formula unit, formation energy -15.50 eV per formula unit
Same arrangement of atoms: Cs2CaF4, Cs2CuF4, Tl2CuF4, K2MnF4

---

### CaCuNb2BrO7
Space group P2/m (No. 10), 12 atoms in the conventional cell
Cell: a = 3.795 Å, b = 3.870 Å, c = 11.708 Å, β = 91.30 °
Ca ×1 at 0.0000 0.0000 0.5000; neighbours 12 O at 2.49–2.84 Å
Nb ×2 at 0.5315 0.5000 0.3091; neighbours 6 O at 1.77–2.24 Å
Cu ×1 at 0.5000 0.5000 0.0000; neighbours 2 O at 1.85 Å, 4 Br at 2.71 Å
Br ×1 at 0.0000 0.0000 0.0000; neighbours 4 Cu at 2.71 Å
O ×2 at 0.9570 0.5000 0.6382; neighbours 2 Nb at 1.97–2.02 Å, 2 Ca at 2.53 Å
O ×2 at 0.4455 0.0000 0.6592; neighbours 2 Nb at 1.97 Å, 2 Ca at 2.49–2.84 Å
O ×2 at 0.4876 0.5000 0.8423; neighbours 1 Nb at 1.77 Å, 1 Cu at 1.85 Å
O ×1 at 0.5000 0.5000 0.5000; neighbours 2 Nb at 2.24 Å, 4 Ca at 2.71 Å
Volume 171.9 Å³ per formula unit, formation energy -27.35 eV per formula unit

---

### Ca2CuBr2O2
Space group I4/mmm (No. 139), 14 atoms in the conventional cell
Cell: a = 3.852 Å, c = 17.190 Å
Ca ×4 at 0.5000 0.5000 0.9103; neighbours 4 O at 2.47 Å, 4 Br at 3.06 Å
Cu ×2 at 0.5000 0.5000 0.5000; neighbours 4 O at 1.93 Å, 2 Br at 2.94 Å
Br ×4 at 0.0000 0.0000 0.8287; neighbours 1 Cu at 2.94 Å, 4 Ca at 3.06 Å
O ×4 at 0.5000 0.0000 0.0000; neighbours 2 Cu at 1.93 Å, 4 Ca at 2.47 Å
Volume 127.5 Å³ per formula unit, formation energy -15.45 eV per formula unit

---

### Ca2Br2F
Space group C2/m (No. 12), 10 atoms in the conventional cell
Cell: a = 7.948 Å, b = 4.207 Å, c = 9.600 Å, β = 103.27 °
Ca ×4 at 0.1117 0.5000 0.3208; neighbours 1 F at 2.11 Å, 3 Br at 2.93 Å
Br ×4 at 0.1111 0.0000 0.8351; neighbours 3 Ca at 2.93 Å
F ×2 at 0.5000 0.0000 0.5000; neighbours 2 Ca at 2.11 Å
Volume 156.2 Å³ per formula unit, formation energy -11.65 eV per formula unit

---

### Ca3Fe2Br2O5
Space group I4/mmm (No. 139), 24 atoms in the conventional cell
Cell: a = 3.859 Å, c = 25.023 Å
Ca ×2 at 0.0000 0.0000 0.5000; neighbours 12 O at 2.73–2.86 Å
Ca ×4 at 0.5000 0.5000 0.8587; neighbours 4 O at 2.40 Å, 4 Br at 3.05 Å
Fe ×4 at 0.5000 0.5000 0.5747; neighbours 5 O at 1.87–1.94 Å, 1 Br at 3.02 Å
Br ×4 at 0.5000 0.5000 0.6956; neighbours 1 Fe at 3.02 Å, 4 Ca at 3.05 Å
O ×2 at 0.5000 0.5000 0.5000; neighbours 2 Fe at 1.87 Å, 4 Ca at 2.73 Å
O ×8 at 0.5000 0.0000 0.5844; neighbours 2 Fe at 1.94 Å, 4 Ca at 2.40–2.86 Å
Volume 186.3 Å³ per formula unit, formation energy -28.97 eV per formula unit

---

### CaHBr
Space group P4/nmm (No. 129), 6 atoms in the conventional cell, origin choice 2
Cell: a = 3.821 Å, c = 7.921 Å
Ca ×2 at 0.2500 0.2500 0.1628; neighbours 4 H at 2.31 Å, 4 Br at 3.01 Å
H ×2 at 0.7500 0.2500 0.0000; neighbours 4 Ca at 2.31 Å
Br ×2 at 0.2500 0.2500 0.6707; neighbours 4 Ca at 3.01 Å
Volume 57.8 Å³ per formula unit, formation energy -4.59 eV per formula unit
Same arrangement of atoms: UNBr

---

### Ca2H3Br
Space group P-3m1 (No. 164), 6 atoms in the conventional cell
Cell: a = 3.873 Å, c = 6.814 Å
Ca ×2 at 0.6667 0.3333 0.1854; neighbours 7 H at 2.25–2.57 Å, 3 Br at 3.10 Å
H ×2 at 0.6667 0.3333 0.8483; neighbours 4 Ca at 2.25–2.30 Å
H ×1 at 0.0000 0.0000 0.0000; neighbours 6 Ca at 2.57 Å
Br ×1 at 0.0000 0.0000 0.5000; neighbours 6 Ca at 3.10 Å
Volume 88.5 Å³ per formula unit, formation energy -6.37 eV per formula unit
Same arrangement of atoms: Sr2H3I

---

### CaHgH16Br4O8
Space group Cmce (No. 64), 240 atoms in the conventional cell
Cell: a = 17.758 Å, b = 11.999 Å, c = 14.219 Å
Ca ×8 at 0.7498 0.0000 0.5000; neighbours 8 O at 2.42–2.51 Å
Hg ×8 at 0.5000 0.2612 0.1924; neighbours 4 Br at 2.59–2.63 Å
H ×16 at 0.3140 0.2596 0.5357; neighbours 1 O at 0.97 Å
H ×16 at 0.8136 0.8327 0.6240; neighbours 1 O at 0.97 Å
H ×16 at 0.6163 0.8505 0.5618; neighbours 1 O at 0.97 Å
H ×16 at 0.5969 0.8994 0.4641; neighbours 1 O at 0.97 Å
H ×16 at 0.6877 0.0969 0.6907; neighbours 1 O at 0.97 Å
H ×16 at 0.6761 0.9711 0.6958; neighbours 1 O at 0.96 Å
H ×16 at 0.8727 0.9026 0.3686; neighbours 1 O at 0.97 Å
H ×16 at 0.9051 0.0094 0.4135; neighbours 1 O at 0.97 Å
Br ×16 at 0.6292 0.2317 0.2778; neighbours 1 Hg at 2.62 Å
Br ×8 at 0.5000 0.4723 0.1430; neighbours 1 Hg at 2.63 Å
Br ×8 at 0.5000 0.1469 0.0377; neighbours 1 Hg at 2.59 Å
O ×16 at 0.7882 0.8223 0.5646; neighbours 2 H at 0.97 Å, 1 Ca at 2.42 Å
O ×16 at 0.6383 0.8718 0.5022; neighbours 2 H at 0.97 Å, 1 Ca at 2.51 Å
O ×16 at 0.7998 0.0283 0.8411; neighbours 2 H at 0.96 Å, 1 Ca at 2.45 Å
O ×16 at 0.8585 0.9739 0.3948; neighbours 2 H at 0.97 Å, 1 Ca at 2.46 Å
Volume 378.7 Å³ per formula unit, formation energy -35.88 eV per formula unit

---

# Reactions of solids, 0 K

3 CaBr2 + 2 GaCl3 → 3 CaCl2 + 2 GaBr3
Formation energies (kcal/mol): CaBr2 -160.6; GaCl3 -124.8; CaCl2 -191.4; GaBr3 -89.2.
ΔE = 3×(-191.4) + 2×(-89.2) − 3×(-160.6) − 2×(-124.8) ≈ -21 ± 3 kcal/mol

3 BaS + Y2Te3 → 3 BaTe + Y2S3
Formation energies (kcal/mol): BaS -113.1; Y2Te3 -194.0; BaTe -96.9; Y2S3 -280.9.
ΔE = 3×(-96.9) + 1×(-280.9) − 3×(-113.1) − 1×(-194.0) ≈ -38 ± 8 kcal/mol

3 BaTe + Ga2Se3 → 3 BaSe + Ga2Te3
Formation energies (kcal/mol): BaTe -96.9; Ga2Se3 -85.6; BaSe -110.4; Ga2Te3 -47.1.
ΔE = 3×(-110.4) + 1×(-47.1) − 3×(-96.9) − 1×(-85.6) ≈ -2 ± 8 kcal/mol

3 LiBr + LuN → Li3N + LuBr3
Formation energies (kcal/mol): LiBr -82.4; LuN -92.4; Li3N -40.1; LuBr3 -183.6.
ΔE = 1×(-40.1) + 1×(-183.6) − 3×(-82.4) − 1×(-92.4) ≈ 116 ± 6 kcal/mol

---

3 CaBr2 + 2 LuN -> Ca3N2 + 2 LuBr3   846 ± 40 kJ/mol
NaBr + AgI -> NaI + AgBr   34 ± 3 kJ/mol
3 MgSe + 2 NdI3 -> 3 MgI2 + Nd2Se3   -97 ± 40 kJ/mol

---

# Mixtures of solids and their lowest-energy products at 0 K

CaBr2 + Eu → Ca + EuBr2
Formation energies (kcal/mol): CaBr2 −160.6; Eu 0.0; Ca 0.0; EuBr2 −167.2.
ΔE = 1×(0.0) + 1×(−167.2) − 1×(−160.6) − 1×(0.0) ≈ −7 ± 1.8 kcal/mol

IrSe2 + MoSe2: no products of lower energy found

AsF5 + Au: no products of lower energy found

NbBr5 + PdBr2: no products of lower energy found

SbCl3 + ScCl3: no products of lower energy found

HBr + TaBr5: no products of lower energy found

CaF2 + CuF2 → CaCuF4
Formation energies (kcal/mol): CaF2 −294.61; CuF2 −129.10; CaCuF4 −426.24.
ΔE = 1×(−426.24) − 1×(−294.61) − 1×(−129.10) ≈ −3 ± 1 kcal/mol

Ca3N2 + 2 GaN → Ca3Ga2N4
Formation energies (kcal/mol): Ca3N2 −97.2; GaN −31.5; Ca3Ga2N4 −181.8.
ΔE = 1×(−181.8) − 1×(−97.2) − 2×(−31.5) ≈ −22 ± 7 kcal/mol

---

# Numbers of Br neighbours of Ca, 24 sites with Br alone

| neighbours | share |
| --- | --- |
| 6 | 62% |
| 8 | 17% |
| 7 | 12% |
| 9 | 4% |
| 4 | 4% |

---

# Reactions of solids, 0 K

3 CaBr2 + 2 GaF3 → 3 CaF2 + 2 GaBr3   −1.65 ± 0.12 eV
3 Na2Te + 2 YCl3 → 6 NaCl + Y2Te3   −2.99 ± 0.5 eV